## Pr3Er polymorphs (calculated, ±7 meV/atom)

A) I4/mmm, 130.5 Å³ per formula unit, energy above the lowest 1 meV/atom
   Pr: 14 Pr at 3.59–5.07 Å, 4 Er at 3.59 Å
   Pr: 4 Er at 3.59 Å, 12 Pr at 3.59–5.07 Å
   Er: 12 Pr at 3.59 Å

B) P6_3/mmc, 132.2 Å³ per formula unit, energy above the lowest 0 meV/atom
   Pr: 4 Er at 3.57–3.62 Å, 8 Pr at 3.59–3.66 Å
   Er: 12 Pr at 3.57–3.62 Å

C) Pm-3m, 130.8 Å³ per formula unit, energy above the lowest 0 meV/atom
   Pr: 8 Pr at 3.59 Å, 4 Er at 3.59 Å
   Er: 12 Pr at 3.59 Å

---

## Pr3Ho polymorphs

A) P6_3/mmc, 132.6 Å³ per formula unit, energy above the lowest 0 meV/atom; a = 7.252 Å, c = 5.822 Å
   Pr (0.337, 0.168, 0.750): 4 Ho at 3.57–3.63 Å, 8 Pr at 3.59–3.67 Å
   Ho (0.667, 0.333, 0.250): 12 Pr at 3.57–3.63 Å
B) I4/mmm, 130.7 Å³ per formula unit, energy above the lowest 0 meV/atom; a = 5.079 Å, c = 10.132 Å
   Pr (0.500, 0.000, 0.750): 4 Ho at 3.59 Å, 10 Pr at 3.59–5.07 Å
   Pr (0.000, 0.000, 0.500): 8 Pr at 3.59 Å, 4 Ho at 3.59 Å
   Ho (0.500, 0.500, 0.500): 12 Pr at 3.59 Å